# Relaxed crystal structures (calculated, ±3 kJ/mol per atom)

GdFe3B4O12
Space group R32 (No. 155), 60 atoms in the conventional cell
Cell: a = 9.536 Å, c = 7.534 Å
Gd ×3; neighbours 12 O at 2.35–3.15 Å
Fe ×9; neighbours 6 O at 1.96–2.03 Å
B ×9; neighbours 3 O at 1.37 Å
B ×3; neighbours 3 O at 1.38 Å
O ×9; neighbours 1 B at 1.37 Å, 2 Fe at 2.03 Å, 2 Gd at 3.15 Å
O ×18; neighbours 1 B at 1.37 Å, 1 Fe at 1.96 Å, 1 Gd at 2.35 Å
O ×9; neighbours 1 B at 1.38 Å, 2 Fe at 2.01 Å
Volume 197.8 Å³ per formula unit, formation energy -4844 kJ/mol

MnVO4
Space group Imma (No. 74), 24 atoms in the conventional cell
Cell: a = 5.766 Å, b = 6.182 Å, c = 7.086 Å
Mn ×4; neighbours 6 O at 1.90–2.25 Å
V ×4; neighbours 6 O at 1.67–2.22 Å
O ×8; neighbours 1 V at 1.89 Å, 2 Mn at 1.90 Å
O ×8; neighbours 2 V at 1.67–2.22 Å, 1 Mn at 2.25 Å
Volume 63.1 Å³ per formula unit, formation energy -1292 kJ/mol